# Crystal structures (calculated, ±1.2 kcal/mol per atom)

### TiFe2Ga
Space group Fm-3m (No. 225), 16 atoms in the conventional cell
Cell: a = 5.835 Å
Ti ×4 at 0.5000 0.5000 0.5000; neighbours 8 Fe at 2.53 Å, 6 Ga at 2.92 Å
Ga ×4 at 0.0000 0.5000 0.5000; neighbours 8 Fe at 2.53 Å, 6 Ti at 2.92 Å
Fe ×8 at 0.2500 0.2500 0.2500; neighbours 4 Ga at 2.53 Å, 4 Ti at 2.53 Å, 6 Fe at 2.92 Å
Volume 49.7 Å³ per formula unit, formation energy -31 kcal/mol
Same arrangement of atoms: MgNi2Sb, Y2IrAg, Er2OsCu, MgPd2Pb

### SiBi3
Space group Fm-3m (No. 225), 16 atoms in the conventional cell
Cell: a = 7.576 Å
Si ×4 at 0.0000 0.5000 0.5000
Bi ×8 at 0.2500 0.2500 0.2500; neighbours 4 Bi at 3.28 Å
Bi ×4 at 0.0000 0.0000 0.5000; neighbours 8 Bi at 3.28 Å
Volume 108.7 Å³ per formula unit, formation energy 42 kcal/mol
Same arrangement of atoms: Al3H, InGe3

### MoAlSi
Space group P3_212 (No. 153), 9 atoms in the conventional cell
Cell: a = 4.728 Å, c = 6.571 Å
Al ×3 at 0.6655 0.8328 0.5000; neighbours 5 Si at 2.57–2.75 Å, 5 Mo at 2.59–2.78 Å
Si ×3 at 0.0103 0.5051 0.5000; neighbours 5 Al at 2.57–2.75 Å, 5 Mo at 2.58–2.73 Å
Mo ×3 at 0.3440 0.1720 0.5000; neighbours 5 Si at 2.58–2.73 Å, 5 Al at 2.59–2.78 Å, 4 Mo at 3.17–3.28 Å
Volume 42.4 Å³ per formula unit, formation energy -28 kcal/mol
Same arrangement of atoms: VSiGe, TaAlSi

---

# Crystal structures (±0.05 eV/atom)

HfSe2
Space group P-3m1 (No. 164), 3 atoms in the conventional cell
Cell: a = 3.737 Å, c = 6.152 Å
Hf ×1; neighbours 6 Se at 2.66 Å
Se ×2; neighbours 3 Hf at 2.66 Å
Volume 74.4 Å³ per formula unit, formation energy -1.536 eV/atom
Same arrangement of atoms: TiBr2, TmI2, VCl2, SnS2

CoCr2SeS3
Space group Imm2 (No. 44), 28 atoms in the conventional cell
Cell: a = 7.089 Å, b = 7.095 Å, c = 10.023 Å
Cr ×4; neighbours 5 S at 2.40 Å, 1 Se at 2.50 Å
Cr ×4; neighbours 4 S at 2.40 Å, 2 Se at 2.49 Å
Co ×2; neighbours 2 S at 2.27 Å, 2 Se at 2.38 Å
Co ×2; neighbours 4 S at 2.31 Å
Se ×4; neighbours 1 Co at 2.38 Å, 3 Cr at 2.49 Å
S ×4; neighbours 1 Co at 2.27 Å, 3 Cr at 2.40 Å
S ×4; neighbours 1 Co at 2.31 Å, 3 Cr at 2.40 Å
S ×4; neighbours 1 Co at 2.32 Å, 3 Cr at 2.40 Å
Volume 126.0 Å³ per formula unit, formation energy -0.766 eV/atom

TlSr2Co2AlO7
Space group P1 (No. 1), 13 atoms in the conventional cell
Cell: a = 3.870 Å, b = 3.938 Å, c = 11.264 Å, α = 85.12 °, β = 84.90 °, γ = 86.86 °
Sr ×1; neighbours 9 O at 2.50–2.99 Å
Sr ×1; neighbours 9 O at 2.50–3.17 Å
Al ×1; neighbours 4 O at 1.84 Å
Tl ×1; neighbours 4 O at 2.08–2.33 Å
Co ×1; neighbours 5 O at 1.93–2.12 Å
Co ×1; neighbours 5 O at 1.93–2.12 Å
O ×1; neighbours 1 Al at 1.84 Å, 2 Co at 1.93–1.99 Å, 2 Sr at 2.65–2.88 Å
O ×1; neighbours 1 Al at 1.84 Å, 2 Co at 1.94–2.04 Å, 2 Sr at 2.63–2.80 Å
O ×1; neighbours 1 Al at 1.84 Å, 2 Co at 1.93–1.99 Å, 2 Sr at 2.67–2.82 Å
O ×1; neighbours 1 Al at 1.84 Å, 2 Co at 1.95–2.03 Å, 2 Sr at 2.66–2.78 Å
O ×1; neighbours 1 Tl at 2.08 Å, 1 Co at 2.12 Å, 4 Sr at 2.63–2.99 Å
O ×1; neighbours 1 Tl at 2.08 Å, 1 Co at 2.12 Å, 4 Sr at 2.58–3.17 Å
O ×1; neighbours 2 Tl at 2.27–2.33 Å, 2 Sr at 2.50 Å
Volume 170.2 Å³ per formula unit, formation energy -2.008 eV/atom

Pd2CuTl
Space group I-4m2 (No. 119), 8 atoms in the conventional cell
Cell: a = 3.930 Å, c = 8.007 Å
Tl ×2; neighbours 8 Pd at 2.78–2.81 Å, 4 Cu at 2.81 Å
Cu ×2; neighbours 8 Pd at 2.78–2.81 Å, 4 Tl at 2.81 Å
Pd ×2; neighbours 4 Cu at 2.78 Å, 4 Tl at 2.81 Å, 4 Pd at 2.81 Å
Pd ×2; neighbours 4 Tl at 2.78 Å, 4 Cu at 2.81 Å, 4 Pd at 2.81 Å
Volume 61.8 Å³ per formula unit, formation energy -0.220 eV/atom
Same arrangement of atoms: AgAu2Zn, LiCdHg2, Mg2CdGa, Ir2ZnIn